Median bond lengths in relaxed crystals (computed, from a machine-learned potential)

bond	neighbours	average length, median (Å)	average length, middle 80% (Å)	crystals	example
C–S	2	1.55	1.55–1.68	5	CS2
C–S	3	1.70	1.69–1.72	16	C4Te2S3O6F9

---

Au(I)–Cl: neighbours 6; average length, median 2.68 Å; average length, middle 80% 2.67–2.71 Å; crystals 22; example Cs2ScAuCl6.

---

bond,neighbours,"average length, median (Å)","average length, middle 80% (Å)",crystals,example
Au(V)–F,6,1.89,1.89–1.93,8,MgAu2F12

---

{"bond": "Ta–Br", "neighbours": "6", "average length, median (Å)": "2.61", "average length, middle 80% (Å)": "2.52–2.62", "crystals": "21", "example": "Cs2KTaBr6"}

---

bond	neighbours	average length, median (Å)	average length, middle 80% (Å)	crystals	example
Mn–Cl	6	2.53	2.28–2.56	41	K4MnCl6

---

| bond | neighbours | average length, median (Å) | average length, middle 80% (Å) | crystals | example |
| --- | --- | --- | --- | --- | --- |
| Ba–N | 3 | 2.73 | 2.55–2.83 | 8 | Ba2N |
| Ba–N | 4 | 2.80 | 2.71–2.94 | 28 | Ba7HfN6 |
| Ba–N | 5 | 2.84 | 2.76–2.93 | 55 | Ba3MnN3 |
| Ba–N | 6 | 2.89 | 2.80–2.99 | 65 | Ba16Nb5N19 |
| Ba–N | 7 | 2.89 | 2.85–2.99 | 12 | Ba3WN4 |
| Ba–N | 8 | 2.99 | 2.87–3.18 | 13 | BaBe2N2 |
| Ba–N | 9 | 2.92 | 2.84–3.07 | 8 | BaV2N4 |
| Ba–N | 12 | 3.17 | 3.02–3.19 | 13 | Ba4Sm7BSi12N27 |